# Crystal structures (calculated, machine-learned potential, ±5 kJ/mol per atom)

### Zr27O49
Space group P3m1 (No. 156), 76 atoms in the conventional cell
Cell: a = 3.563 Å, c = 79.074 Å
Zr: neighbours 5 to 8 O at 2.08–2.44 Å
O: neighbours 4 Zr at 2.08–2.44 Å
Volume 869.1 Å³ per formula unit, formation energy -26233 kJ/mol

### ZrO
Space group R3m (No. 160), 6 atoms in the conventional cell
Cell: a = 3.187 Å, c = 9.944 Å
Zr ×3 at 0.0000 0.0000 0.0236
O ×3 at 0.0000 0.0000 0.2263
Volume 29.1 Å³ per formula unit, formation energy -470 kJ/mol
Same arrangement of atoms: AlO, TcN

### Os
Space group P6_3/mmc (No. 194), 2 atoms in the conventional cell
Cell: a = 2.730 Å, c = 4.310 Å
Os ×2 at 0.3333 0.6667 0.2500
Volume 13.9 Å³ per formula unit, formation energy 0 kJ/mol
Same arrangement of atoms: Ti, Sc, Ca, Re

### OsP4
Space group P2_1/c (No. 14), 10 atoms in the conventional cell
Cell: a = 4.684 Å, b = 4.670 Å, c = 7.092 Å, β = 99.57 °
P ×4 at 0.7844 0.8092 0.2514
P ×4 at 0.6217 0.3485 0.9113
Os ×2 at 0.0000 0.5000 0.5000
Volume 76.5 Å³ per formula unit, formation energy -202 kJ/mol

### OsSi4P4
Space group P1 (No. 1), 9 atoms in the conventional cell
Cell: a = 4.940 Å, b = 5.610 Å, c = 6.165 Å, α = 85.69 °, β = 68.37 °, γ = 70.89 °
Si ×1 at 0.9952 0.9997 0.9921
Si ×1 at 0.3900 0.3708 0.7351
Si ×1 at 0.5136 0.6198 0.1841
Si ×1 at 0.8218 0.8027 0.5315
P ×1 at 0.3125 0.0411 0.6224
P ×1 at 0.4935 0.2527 0.0613
P ×1 at 0.7745 0.4375 0.4259
P ×1 at 0.9192 0.6666 0.8672
Os ×1 at 0.1526 0.0257 0.3027
Volume 149.9 Å³ per formula unit, formation energy -312 kJ/mol

### TiOsP
Space group P-62m (No. 189), 9 atoms in the conventional cell
Cell: a = 6.230 Å, c = 3.681 Å
Ti ×3 at 0.4158 0.4158 0.5000
P ×2 at 0.6667 0.3333 0.0000
P ×1 at 0.0000 0.0000 0.5000
Os ×3 at 0.7481 0.7481 0.0000
Volume 41.3 Å³ per formula unit, formation energy -239 kJ/mol
Same arrangement of atoms: TmAgGe, NaBaP, CaAgAs, EuPdIn